## Relaxed crystal structures (calculated, from a machine-learned potential, ±3 kJ/mol per atom)

### LiVS3
Space group P-1 (No. 2), 10 atoms in the conventional cell
Cell: a = 5.628 Å, b = 6.120 Å, c = 6.616 Å, α = 108.48 °, β = 93.05 °, γ = 115.24 °
Li ×2 at 0.5549 0.7075 0.8585; neighbours 4 S at 2.51–2.54 Å
V ×2 at 0.7692 0.0633 0.5753; neighbours 5 S at 2.16–2.48 Å, 1 V at 2.82 Å
S ×2 at 0.0800 0.4288 0.8722; neighbours 1 S at 2.08 Å, 1 V at 2.33 Å, 1 Li at 2.51 Å
S ×2 at 0.5577 0.9733 0.2402; neighbours 2 V at 2.23 Å, 2 Li at 2.53 Å
S ×2 at 0.1776 0.2707 0.4388; neighbours 2 V at 2.16–2.48 Å, 1 Li at 2.54 Å
Volume 95.4 Å³ per formula unit, formation energy -447 kJ/mol

### Li2V2S5
Space group C2/c (No. 15), 36 atoms in the conventional cell
Cell: a = 9.798 Å, b = 6.196 Å, c = 11.480 Å, β = 114.02 °
Li ×8 at 0.6897 0.1218 0.8166; neighbours 5 S at 2.44–2.85 Å
V ×8 at 0.5917 0.6498 0.9477; neighbours 5 S at 2.17–2.44 Å
S ×8 at 0.2003 0.5006 0.5336; neighbours 2 V at 2.17–2.44 Å, 2 Li at 2.57–2.85 Å
S ×8 at 0.0821 0.8892 0.6426; neighbours 2 V at 2.27–2.29 Å, 2 Li at 2.48–2.54 Å
S ×4 at 0.5000 0.8387 0.7500; neighbours 2 V at 2.38 Å, 2 Li at 2.44 Å
Volume 159.1 Å³ per formula unit, formation energy -904 kJ/mol